# Cr2O3 with oxides of the alkali metals (computed, ±1.5 kcal/mol)

element: Li, Na, K, Rb
reaction: Li2O + Cr2O3 = 2 LiCrO2, Na2O + Cr2O3 = 2 NaCrO2, K2O + Cr2O3 = 2 KCrO2, Rb2O + Cr2O3 = 2 RbCrO2
energy per formula unit of product (kcal/mol): -15, -24, -19, -12